## Relaxed crystal structures (calculated, ±1.5 kcal/mol per atom)

### NdZr
Space group P-6m2 (No. 187), 2 atoms in the conventional cell
Cell: a = 3.349 Å, c = 5.552 Å
Nd ×1 at 0.3333 0.6667 0.0000
Zr ×1 at 0.0000 0.0000 0.5000
Volume 53.9 Å³ per formula unit, formation energy 8 kcal/mol

### Ne
Space group Fm-3m (No. 225), 4 atoms in the conventional cell
Cell: a = 4.306 Å
Ne ×4 at 0.0000 0.0000 0.0000
Volume 20.0 Å³ per formula unit, formation energy 0 kcal/mol

### Ni
Space group P6_3/mmc (No. 194), 2 atoms in the conventional cell
Cell: a = 2.469 Å, c = 4.046 Å
Ni ×2 at 0.3333 0.6667 0.2500
Volume 10.7 Å³ per formula unit, formation energy 0 kcal/mol

### Ni
Space group Im-3m (No. 229), 2 atoms in the conventional cell
Cell: a = 2.777 Å
Ni ×2 at 0.0000 0.0000 0.0000
Volume 10.7 Å³ per formula unit, formation energy 2 kcal/mol

### NpNi2
Space group Fd-3m (No. 227), 24 atoms in the conventional cell, origin choice 2
Cell: a = 7.076 Å
Np ×8 at 0.3750 0.8750 0.8750
Ni ×16 at 0.5000 0.5000 0.0000
Volume 44.3 Å³ per formula unit, formation energy -21 kcal/mol

### NiO2
Space group R3m (No. 160), 36 atoms in the conventional cell
Cell: a = 5.577 Å, c = 13.735 Å
Ni ×3 at 0.6667 0.3333 0.5803
Ni ×9 at 0.1691 0.8309 0.4584
O ×9 at 0.3141 0.1570 0.5322
O ×3 at 0.0000 0.0000 0.3870
O ×3 at 0.3333 0.6667 0.5283
O ×9 at 0.4845 0.5155 0.3850
Volume 30.8 Å³ per formula unit, formation energy -39 kcal/mol

### Ni2O3
Space group Cc (No. 9), 20 atoms in the conventional cell
Cell: a = 9.563 Å, b = 5.636 Å, c = 5.909 Å, β = 123.33 °
Ni ×4 at 0.9123 0.0893 0.4941
Ni ×4 at 0.2565 0.0763 0.5041
O ×4 at 0.3186 0.6148 0.1211
O ×4 at 0.1262 0.0279 0.1315
O ×4 at 0.9280 0.6218 0.1242
Volume 66.5 Å³ per formula unit, formation energy -71 kcal/mol

### Ni15O16
Space group R-3m (No. 166), 93 atoms in the conventional cell
Cell: a = 5.846 Å, c = 29.572 Å
Ni ×18 at 0.8334 0.6668 0.4159
Ni ×9 at 0.5000 0.5000 0.5000
Ni ×3 at 0.0000 0.0000 0.5000
Ni ×6 at 0.3333 0.6667 0.3442
Ni ×6 at 0.6667 0.3333 0.5771
Ni ×3 at 0.3333 0.6667 0.6667
O ×6 at 0.0000 0.0000 0.6174
O ×18 at 0.0017 0.5009 0.3770
O ×6 at 0.6667 0.3333 0.4578
O ×18 at 0.3325 0.1662 0.5403
Volume 291.7 Å³ per formula unit, formation energy -789 kcal/mol